Crystal structures (calculated, ±0.7 kcal/mol per atom)

CuFeS2
Space group I-42d (No. 122), 16 atoms in the conventional cell
Cell: a = 5.269 Å, c = 10.474 Å
Fe ×4; neighbours 4 S at 2.26 Å
Cu ×4; neighbours 4 S at 2.29 Å
S ×8; neighbours 2 Fe at 2.26 Å, 2 Cu at 2.29 Å
Volume 72.7 Å³ per formula unit, formation energy -43 kcal/mol
Same arrangement of atoms: MnGeAs2, AlInN2, LiReN2, ZnSiAs2

---

Cu2FeS2
Space group F-43m (No. 216), 80 atoms in the conventional cell
Cell: a = 10.962 Å
Fe ×16; neighbours 4 S at 2.33 Å
Cu ×16; neighbours 3 S at 2.30 Å
Cu ×16; neighbours 4 S at 2.22–2.39 Å
S ×24; neighbours 4 Cu at 2.30–2.39 Å, 2 Fe at 2.34 Å
S ×4; neighbours 4 Fe at 2.33 Å
S ×4; neighbours 4 Cu at 2.22 Å
Volume 82.3 Å³ per formula unit, formation energy -33 kcal/mol

---

Cu5FeS4
Space group R3m (No. 160), 30 atoms in the conventional cell
Cell: a = 3.822 Å, c = 38.306 Å
Fe ×3; neighbours 4 S at 2.20–2.41 Å
Cu ×3; neighbours 4 S at 2.26–2.44 Å
Cu ×3; neighbours 3 S at 2.21 Å
Cu ×3; neighbours 4 S at 2.28–2.44 Å
Cu ×3; neighbours 4 S at 2.27–2.43 Å
Cu ×3; neighbours 4 S at 2.31–2.64 Å
S ×3; neighbours 3 Fe at 2.41 Å, 4 Cu at 2.44–2.64 Å
S ×3; neighbours 7 Cu at 2.28–2.44 Å
S ×3; neighbours 1 Fe at 2.20 Å, 3 Cu at 2.27 Å
S ×3; neighbours 5 Cu at 2.21–2.43 Å
Volume 161.5 Å³ per formula unit, formation energy -61 kcal/mol

---

Cu5FeS4
Space group Pm (No. 6), 10 atoms in the conventional cell
Cell: a = 6.630 Å, b = 3.840 Å, c = 6.675 Å, β = 109.36 °
Fe ×1; neighbours 4 S at 2.26–2.37 Å
Cu ×1; neighbours 4 S at 2.34–2.40 Å
Cu ×1; neighbours 4 S at 2.32–2.51 Å
Cu ×1; neighbours 4 S at 2.26–2.43 Å
Cu ×1; neighbours 4 S at 2.30–2.38 Å
Cu ×1; neighbours 4 S at 2.29–2.40 Å
S ×1; neighbours 6 Cu at 2.36–2.43 Å, 1 Fe at 2.37 Å
S ×1; neighbours 4 Cu at 2.26–2.35 Å, 1 Fe at 2.26 Å
S ×1; neighbours 7 Cu at 2.30–2.51 Å
S ×1; neighbours 3 Cu at 2.29–2.38 Å, 2 Fe at 2.33 Å
Volume 160.3 Å³ per formula unit, formation energy -74 kcal/mol

---

Cu3FeS8
Space group P2_1/c (No. 14), 24 atoms in the conventional cell
Cell: a = 5.640 Å, b = 5.650 Å, c = 12.761 Å, β = 115.77 °
Fe ×2; neighbours 6 S at 2.29 Å
Cu ×4; neighbours 6 S at 2.36–2.49 Å
Cu ×2; neighbours 6 S at 2.42–2.46 Å
S ×4; neighbours 1 S at 2.07 Å, 1 Fe at 2.29 Å, 2 Cu at 2.42–2.47 Å
S ×4; neighbours 1 S at 2.06 Å, 1 Fe at 2.30 Å, 2 Cu at 2.43–2.49 Å
S ×4; neighbours 1 S at 2.03 Å, 3 Cu at 2.36–2.46 Å
S ×4; neighbours 1 S at 2.03 Å, 1 Fe at 2.30 Å, 2 Cu at 2.44–2.46 Å
Volume 183.1 Å³ per formula unit, formation energy -79 kcal/mol

---

Cu9Fe9S16
Space group P-42m (No. 111), 34 atoms in the conventional cell
Cell: a = 10.576 Å, c = 5.377 Å
Fe ×4; neighbours 4 S at 2.27–2.33 Å
Fe ×2; neighbours 4 S at 2.27 Å
Fe ×1; neighbours 4 S at 2.28 Å
Fe ×1; neighbours 4 S at 2.28 Å
Fe ×1; neighbours 4 S at 2.30 Å
Cu ×4; neighbours 4 S at 2.26–2.34 Å
Cu ×4; neighbours 4 S at 2.28–2.35 Å
Cu ×1; neighbours 4 S at 2.36 Å
S ×8; neighbours 2 Cu at 2.26–2.28 Å, 2 Fe at 2.27 Å
S ×4; neighbours 2 Fe at 2.28 Å, 3 Cu at 2.34 Å
S ×4; neighbours 3 Fe at 2.30–2.33 Å, 2 Cu at 2.34 Å
Volume 601.4 Å³ per formula unit, formation energy -344 kcal/mol